Reaction energies between solids at 0 K (computed)

MnS + 2 Dy2S3 -> Dy4MnS7
Formation energies (kcal/mol): MnS -52.2; Dy2S3 -276.4; Dy4MnS7 -599.6.
ΔE = 1×(-599.6) − 1×(-52.2) − 2×(-276.4) ≈ 5 ± 6 kcal/mol

GeSe2 + 2 EuSe -> Eu2GeSe4
Formation energies (kcal/mol): GeSe2 -22; EuSe -109; Eu2GeSe4 -241.
ΔE = 1×(-241) − 1×(-22) − 2×(-109) = -1 ± 5 kcal/mol

2 BaSe + ZnSe -> Ba2ZnSe3
Formation energies (kcal/mol): BaSe -110.4; ZnSe -42.6; Ba2ZnSe3 -264.6.
ΔE = 1×(-264.6) − 2×(-110.4) − 1×(-42.6) ≈ -1 ± 4 kcal/mol

3 CaO + Ta2O5 -> Ca3Ta2O8
Formation energies (kcal/mol): CaO -152; Ta2O5 -495; Ca3Ta2O8 -1000.
ΔE = 1×(-1000) − 3×(-152) − 1×(-495) = -49 ± 5 kcal/mol

---

2 TiO2 + CaO -> CaTi2O5
Formation energies (eV): TiO2 -9.833; CaO -6.584; CaTi2O5 -26.978.
ΔE = 1×(-26.978) − 2×(-9.833) − 1×(-6.584) ≈ -0.73 ± 0.13 eV

2 CsI + TiI4 -> Cs2TiI6
Formation energies (eV): CsI -3.61; TiI4 -4.02; Cs2TiI6 -11.71.
ΔE = 1×(-11.71) − 2×(-3.61) − 1×(-4.02) = -0.47 ± 0.07 eV

KF + 2 TbF3 -> KTb2F7
Formation energies (eV): KF -5.89; TbF3 -17.60; KTb2F7 -41.48.
ΔE = 1×(-41.48) − 1×(-5.89) − 2×(-17.60) = -0.39 ± 0.07 eV

GeF4 + 3 RbF -> Rb3GeF7
Formation energies (eV): GeF4 -12.81; RbF -5.78; Rb3GeF7 -32.99.
ΔE = 1×(-32.99) − 1×(-12.81) − 3×(-5.78) = -2.84 ± 0.08 eV

SrSe + Gd2Se3 -> SrGd2Se4
Formation energies (eV): SrSe -4.762; Gd2Se3 -10.823; SrGd2Se4 -15.437.
ΔE = 1×(-15.437) − 1×(-4.762) − 1×(-10.823) ≈ 0.15 ± 0.2 eV

9 Tl2Te + Sm2Te3 -> 2 SmTl9Te6
Formation energies (eV): Tl2Te -0.757; Sm2Te3 -8.409; SmTl9Te6 -7.967.
ΔE = 2×(-7.967) − 9×(-0.757) − 1×(-8.409) ≈ -0.71 ± 1 eV

---

2 KF + CoF2 ⟶ K2CoF4   -55 ± 5 kJ/mol
BaF2 + 2 YbF3 ⟶ BaYb2F8   -40 ± 8 kJ/mol
CsBr + HgBr2 ⟶ CsHgBr3   -16 ± 4 kJ/mol
TiS2 + 4 Li2S ⟶ Li8TiS6   26 ± 30 kJ/mol
7 CsF + 4 NiF2 ⟶ Cs7Ni4F15   -249 ± 18 kJ/mol
B2O3 + 3 HgO ⟶ Hg3B2O6   -19 ± 18 kJ/mol
Sb2Se3 + K2Se ⟶ 2 KSbSe2   -99 ± 20 kJ/mol
3 KF + 2 CoF2 ⟶ K3Co2F7   -105 ± 8 kJ/mol
7 Y2O3 + Tm2O3 ⟶ 2 Y7TmO12   -18 ± 60 kJ/mol
Rb2Te + 5 Sc2Te3 ⟶ 2 RbSc5Te8   -144 ± 80 kJ/mol

---

7 Ta2O5 + Er2O3 -> 2 ErTa7O19   −1.98 ± 0.7 eV
3 SrO + CaO -> Sr3CaO4   0.28 ± 0.13 eV

---

2 BaS + FeS → Ba2FeS3
Formation energies (kJ/mol): BaS -473; FeS -90; Ba2FeS3 -1062.
ΔE = 1×(-1062) − 2×(-473) − 1×(-90) = -26 ± 13 kJ/mol

3 Na2Se + 2 SnSe2 → Na6Sn2Se7
Formation energies (kJ/mol): Na2Se -367.1; SnSe2 -125.4; Na6Sn2Se7 -1484.8.
ΔE = 1×(-1484.8) − 3×(-367.1) − 2×(-125.4) ≈ -133 ± 40 kJ/mol

2 CrO3 + 3 WO2 → Cr2W3O12
Formation energies (kJ/mol): CrO3 -587; WO2 -593; Cr2W3O12 -3613.
ΔE = 1×(-3613) − 2×(-587) − 3×(-593) = -660 ± 30 kJ/mol

5 Sb2O3 + 3 Y2O3 → 2 Y3Sb5O12
Formation energies (kJ/mol): Sb2O3 -714.77; Y2O3 -1923.92; Y3Sb5O12 -4843.58.
ΔE = 2×(-4843.58) − 5×(-714.77) − 3×(-1923.92) ≈ -342 ± 60 kJ/mol

3 CsCl + LaCl3 → Cs3LaCl6
Formation energies (kJ/mol): CsCl -443.9; LaCl3 -1075.6; Cs3LaCl6 -2427.2.
ΔE = 1×(-2427.2) − 3×(-443.9) − 1×(-1075.6) ≈ -20 ± 7 kJ/mol

Eu2S3 + SnS → Eu2SnS4
Formation energies (kJ/mol): Eu2S3 -971; SnS -102; Eu2SnS4 -1121.
ΔE = 1×(-1121) − 1×(-971) − 1×(-102) = -48 ± 15 kJ/mol

2 Ca3N2 + Zn3N2 → 3 Ca2ZnN2
Formation energies (kJ/mol): Ca3N2 -406.8; Zn3N2 -23.1; Ca2ZnN2 -368.5.
ΔE = 3×(-368.5) − 2×(-406.8) − 1×(-23.1) ≈ -269 ± 50 kJ/mol

2 AlCl3 + PdCl2 → PdAl2Cl8
Formation energies (kJ/mol): AlCl3 -710.7; PdCl2 -180.3; PdAl2Cl8 -1572.3.
ΔE = 1×(-1572.3) − 2×(-710.7) − 1×(-180.3) ≈ 29 ± 8 kJ/mol

---

P2O5 + 3 Ga2O3 -> 2 Ga3PO7   -61 ± 8 kcal/mol
B2O3 + ThO2 -> ThB2O5   0 ± 3 kcal/mol
4 CuO + As2O5 -> Cu4As2O9   -34 ± 6 kcal/mol
5 LiF + 3 FeF3 -> Li5Fe3F14   21 ± 4 kcal/mol
LiCl + 2 NaCl -> Na2LiCl3   4 ± 1 kcal/mol
Si3N4 + 5 CeN -> Ce5Si3N9   -22 ± 13 kcal/mol
2 B2O3 + HgO -> HgB4O7   -9 ± 5 kcal/mol
In2O3 + 5 K2O -> 2 K5InO4   -66 ± 8 kcal/mol